# Crystal structures (computed, machine-learned potential, ±1.2 kcal/mol per atom)

### CuSiBr
Space group F-43m (No. 216), 12 atoms in the conventional cell
Cell: a = 6.291 Å
Cu ×4 at 0.7500 0.2500 0.2500; neighbours 4 Br at 2.72 Å, 4 Si at 2.72 Å
Si ×4 at 0.0000 0.0000 0.0000; neighbours 4 Cu at 2.72 Å
Br ×4 at 0.0000 0.5000 0.0000; neighbours 4 Cu at 2.72 Å
Volume 62.2 Å³ per formula unit, formation energy 51 kcal/mol

### Mg2CuAu
Space group Fm-3m (No. 225), 16 atoms in the conventional cell
Cell: a = 6.374 Å
Mg ×8 at 0.2500 0.2500 0.2500; neighbours 4 Au at 2.76 Å, 4 Cu at 2.76 Å, 6 Mg at 3.19 Å
Cu ×4 at 0.0000 0.5000 0.0000; neighbours 8 Mg at 2.76 Å, 6 Au at 3.19 Å
Au ×4 at 0.5000 0.5000 0.0000; neighbours 8 Mg at 2.76 Å, 6 Cu at 3.19 Å
Volume 64.7 Å³ per formula unit, formation energy -31 kcal/mol

### CsHSi3O7
Space group P2_12_12_1 (No. 19), 48 atoms in the conventional cell
Cell: a = 4.877 Å, b = 10.291 Å, c = 14.064 Å
Cs ×4 at 0.5389 0.0823 0.2472; neighbours 12 O at 2.97–4.02 Å
Si ×4 at 0.5204 0.9163 0.5098; neighbours 4 O at 1.61 Å
Si ×4 at 0.5260 0.6464 0.6079; neighbours 4 O at 1.56–1.64 Å
Si ×4 at 0.6163 0.2046 0.5561; neighbours 4 O at 1.60–1.62 Å
H ×4 at 0.5268 0.6999 0.7909; neighbours 1 O at 1.03 Å
O ×4 at 0.5264 0.2649 0.6562; neighbours 1 H at 1.03 Å, 1 Si at 1.60 Å, 2 Cs at 3.16–3.25 Å
O ×4 at 0.5584 0.8030 0.5876; neighbours 2 Si at 1.61–1.64 Å, 2 Cs at 3.21–3.86 Å
O ×4 at 0.5741 0.7494 0.0322; neighbours 2 Si at 1.62 Å, 1 Cs at 3.59 Å
O ×4 at 0.6033 0.6123 0.7127; neighbours 1 Si at 1.56 Å, 3 Cs at 2.97–3.63 Å
O ×4 at 0.6113 0.0474 0.5635; neighbours 2 Si at 1.61 Å, 1 Cs at 3.37 Å
O ×4 at 0.7075 0.8906 0.4172; neighbours 2 Si at 1.61–1.64 Å, 1 Cs at 3.21 Å
O ×4 at 0.7071 0.5729 0.5254; neighbours 2 Si at 1.61–1.64 Å, 2 Cs at 3.92–4.02 Å
Volume 176.5 Å³ per formula unit, formation energy -784 kcal/mol

### LiVSiCO7
Space group P2_1/m (No. 11), 22 atoms in the conventional cell
Cell: a = 5.160 Å, b = 6.241 Å, c = 8.147 Å, β = 96.94 °
Li ×2 at 0.8163 0.7500 0.9075; neighbours 4 O at 1.94–2.10 Å
V ×2 at 0.7856 0.2500 0.6756; neighbours 6 O at 1.73–2.00 Å
Si ×2 at 0.7564 0.7500 0.5804; neighbours 4 O at 1.61–1.65 Å
C ×2 at 0.6339 0.2500 0.9472; neighbours 3 O at 1.22–1.33 Å
O ×2 at 0.8838 0.2500 0.9211; neighbours 1 C at 1.33 Å, 1 Li at 1.96 Å, 1 V at 2.00 Å
O ×2 at 0.4429 0.7500 0.9164; neighbours 1 C at 1.22 Å, 1 Li at 1.94 Å
O ×2 at 0.4865 0.2500 0.8066; neighbours 1 C at 1.30 Å, 1 V at 1.98 Å
O ×4 at 0.8065 0.9526 0.7015; neighbours 1 Si at 1.61 Å, 1 V at 1.87 Å, 1 Li at 2.10 Å
O ×2 at 0.0628 0.2500 0.5685; neighbours 1 Si at 1.62 Å, 1 V at 1.76 Å
O ×2 at 0.4498 0.7500 0.4952; neighbours 1 Si at 1.65 Å, 1 V at 1.73 Å
Volume 130.2 Å³ per formula unit, formation energy -564 kcal/mol

### Na3Mg
Space group Pm-3m (No. 221), 4 atoms in the conventional cell
Cell: a = 5.058 Å
Na ×3 at 0.5000 0.5000 0.0000; neighbours 8 Na at 3.58 Å, 4 Mg at 3.58 Å
Mg ×1 at 0.0000 0.0000 0.0000; neighbours 12 Na at 3.58 Å
Volume 129.4 Å³ per formula unit, formation energy 8 kcal/mol

### HfIr2Zn
Space group Fm-3m (No. 225), 16 atoms in the conventional cell
Cell: a = 6.249 Å
Hf ×4 at 0.0000 0.5000 0.0000; neighbours 8 Ir at 2.71 Å, 6 Zn at 3.12 Å
Zn ×4 at 0.0000 0.0000 0.0000; neighbours 8 Ir at 2.71 Å, 6 Hf at 3.12 Å
Ir ×8 at 0.2500 0.2500 0.2500; neighbours 4 Zn at 2.71 Å, 4 Hf at 2.71 Å, 6 Ir at 3.12 Å
Volume 61.0 Å³ per formula unit, formation energy -71 kcal/mol

### YMnSi
Space group P4/nmm (No. 129), 6 atoms in the conventional cell, origin choice 2
Cell: a = 3.933 Å, c = 7.112 Å
Y ×2 at 0.2500 0.2500 0.6667; neighbours 5 Si at 2.92–3.25 Å, 4 Mn at 3.08 Å, 8 Y at 3.65–3.93 Å
Mn ×2 at 0.7500 0.2500 0.0000; neighbours 4 Si at 2.47 Å, 4 Mn at 2.78 Å, 4 Y at 3.08 Å
Si ×2 at 0.7500 0.7500 0.7896; neighbours 4 Mn at 2.47 Å, 5 Y at 2.92–3.25 Å
Volume 55.0 Å³ per formula unit, formation energy -44 kcal/mol

### Zr2TcRh
Space group Fm-3m (No. 225), 16 atoms in the conventional cell
Cell: a = 6.517 Å
Zr ×8 at 0.2500 0.2500 0.7500; neighbours 4 Rh at 2.82 Å, 4 Tc at 2.82 Å, 6 Zr at 3.26 Å
Tc ×4 at 0.5000 0.0000 0.0000; neighbours 8 Zr at 2.82 Å, 6 Rh at 3.26 Å
Rh ×4 at 0.0000 0.0000 0.0000; neighbours 8 Zr at 2.82 Å, 6 Tc at 3.26 Å
Volume 69.2 Å³ per formula unit, formation energy -63 kcal/mol